## Relaxed crystal structures (computed, from a machine-learned potential, ±1.2 kcal/mol per atom)

CaBO3
Space group P-1 (No. 2), 20 atoms in the conventional cell
Cell: a = 3.646 Å, b = 6.984 Å, c = 9.541 Å, α = 90.10 °, β = 90.68 °, γ = 97.28 °
Ca ×2 at 0.2220 0.2800 0.4827
Ca ×2 at 0.3097 0.2425 0.0088
B ×2 at 0.2223 0.9373 0.7479
B ×2 at 0.2296 0.6132 0.2464
O ×2 at 0.7521 0.4175 0.6151
O ×2 at 0.7660 0.0873 0.1127
O ×2 at 0.3169 0.8315 0.6409
O ×2 at 0.0792 0.7848 0.1969
O ×2 at 0.0628 0.1028 0.6930
O ×2 at 0.3400 0.5231 0.1343
Volume 60.2 Å³ per formula unit, formation energy -319 kcal/mol

Ba3Bi2P4O16
Space group C2/c (No. 15), 100 atoms in the conventional cell
Cell: a = 20.268 Å, b = 8.726 Å, c = 8.699 Å, β = 110.03 °
Ba ×8 at 0.2167 0.0626 0.7748
Ba ×4 at 0.0000 0.0534 0.2500
Bi ×8 at 0.0809 0.4439 0.6862
P ×8 at 0.1442 0.3063 0.4509
P ×8 at 0.1119 0.2119 0.9900
O ×8 at 0.4197 0.1263 0.9999
O ×8 at 0.4047 0.3065 0.1991
O ×8 at 0.1698 0.4285 0.3533
O ×8 at 0.1722 0.6418 0.1353
O ×8 at 0.0641 0.3192 0.3999
O ×8 at 0.1714 0.8515 0.9394
O ×8 at 0.1909 0.2066 0.0757
O ×8 at 0.4256 0.5868 0.4512
Volume 361.4 Å³ per formula unit, formation energy -1573 kcal/mol

NaNdAu2
Space group Fm-3m (No. 225), 16 atoms in the conventional cell
Cell: a = 7.089 Å
Na ×4 at 0.5000 0.5000 0.5000
Nd ×4 at 0.5000 0.0000 0.5000
Au ×8 at 0.2500 0.2500 0.7500
Volume 89.1 Å³ per formula unit, formation energy -46 kcal/mol
Same arrangement of atoms: Li2CeGa, MgCeZn2, UNi2Sn, LaPd2Bi

NaLi5Mn2C2P2O14
Space group P1 (No. 1), 52 atoms in the conventional cell
Cell: a = 6.556 Å, b = 8.561 Å, c = 10.022 Å, α = 95.62 °, β = 91.72 °, γ = 95.52 °
Na ×1 at 0.1787 0.0760 0.0938
Na ×1 at 0.0063 0.2525 0.8605
Li ×1 at 0.2623 0.0985 0.5756
Li ×1 at 0.0281 0.2719 0.3683
Li ×1 at 0.4932 0.2698 0.3260
Li ×1 at 0.4817 0.2602 0.8151
Li ×1 at 0.5821 0.7098 0.1254
Li ×1 at 0.0305 0.6970 0.1368
Li ×1 at 0.5752 0.6942 0.6238
Li ×1 at 0.9527 0.7501 0.6445
Li ×1 at 0.6203 0.9199 0.3942
Li ×1 at 0.6506 0.9202 0.8980
Mn ×1 at 0.7624 0.3550 0.1120
Mn ×1 at 0.7557 0.3389 0.5983
Mn ×1 at 0.2579 0.6650 0.4130
Mn ×1 at 0.2729 0.6572 0.8948
P ×1 at 0.2616 0.4264 0.1524
P ×1 at 0.2687 0.4087 0.6389
P ×1 at 0.7628 0.5976 0.3741
P ×1 at 0.7647 0.5831 0.8740
C ×1 at 0.7330 0.0448 0.1640
C ×1 at 0.7290 0.0319 0.6571
C ×1 at 0.2276 0.9718 0.3366
C ×1 at 0.2604 0.9481 0.8139
O ×1 at 0.2347 0.1219 0.3324
O ×1 at 0.2437 0.0832 0.7722
O ×1 at 0.7924 0.0534 0.0438
O ×1 at 0.7451 0.0617 0.5357
O ×1 at 0.7608 0.1721 0.2483
O ×1 at 0.7224 0.1490 0.7479
O ×1 at 0.0758 0.3361 0.0741
O ×1 at 0.4422 0.3253 0.1371
O ×1 at 0.0695 0.3221 0.5719
O ×1 at 0.4364 0.2973 0.6082
O ×1 at 0.2109 0.4454 0.3020
O ×1 at 0.7128 0.4284 0.4102
O ×1 at 0.2530 0.4292 0.7926
O ×1 at 0.7090 0.4158 0.9137
O ×1 at 0.3078 0.5918 0.1058
O ×1 at 0.7941 0.5902 0.2205
O ×1 at 0.3238 0.5692 0.5909
O ×1 at 0.7801 0.5715 0.7193
O ×1 at 0.5860 0.6975 0.4102
O ×1 at 0.9515 0.6771 0.4555
O ×1 at 0.5991 0.6917 0.9175
O ×1 at 0.9650 0.6565 0.9462
O ×1 at 0.1499 0.8757 0.2410
O ×1 at 0.1974 0.8198 0.7421
O ×1 at 0.3076 0.9211 0.4428
O ×1 at 0.3454 0.9370 0.9300
O ×1 at 0.6452 0.9197 0.2032
O ×1 at 0.7202 0.8915 0.6938
Volume 278.4 Å³ per formula unit, formation energy -1394 kcal/mol